Crystal structures (calculated, ±0.05 eV/atom)

### SnS2
Space group P6_3mc (No. 186), 6 atoms in the conventional cell
Cell: a = 3.636 Å, c = 11.791 Å
Sn ×2 at 0.3333 0.6667 0.6250
S ×2 at 0.6667 0.3333 0.7485
S ×2 at 0.0000 0.0000 0.0015
Volume 67.5 Å³ per formula unit, formation energy -0.514 eV/atom

### Ce2Mn3Cu9P7
Space group P-6 (No. 174), 21 atoms in the conventional cell
Cell: a = 9.616 Å, c = 3.843 Å
Ce ×1 at 0.3333 0.6667 0.5000
Ce ×1 at 0.6667 0.3333 0.0000
Mn ×3 at 0.2208 0.1257 0.0000
Cu ×3 at 0.4227 0.3752 0.5000
Cu ×3 at 0.1625 0.8822 0.5000
Cu ×3 at 0.3844 0.9583 0.0000
P ×3 at 0.4177 0.1224 0.5000
P ×3 at 0.1221 0.7079 0.0000
P ×1 at 0.0000 0.0000 0.5000
Volume 307.8 Å³ per formula unit, formation energy -0.584 eV/atom

### Li8FeO6
Space group P-1 (No. 2), 15 atoms in the conventional cell
Cell: a = 5.228 Å, b = 5.270 Å, c = 5.708 Å, α = 62.74 °, β = 89.98 °, γ = 63.53 °
Li ×2 at 0.7688 0.1322 0.3577
Li ×2 at 0.8993 0.5825 0.6602
Li ×2 at 0.5124 0.2577 0.6423
Li ×2 at 0.6270 0.6888 0.9760
Fe ×1 at 0.0000 0.0000 0.0000
O ×2 at 0.8985 0.8734 0.7703
O ×2 at 0.7836 0.8462 0.2348
O ×2 at 0.4013 0.5101 0.2404
Volume 121.0 Å³ per formula unit, formation energy -1.962 eV/atom

### BaFe2Se4
Space group I4/m (No. 87), 14 atoms in the conventional cell
Cell: a = 7.959 Å, c = 5.448 Å
Ba ×2 at 0.5000 0.5000 0.0000
Fe ×4 at 0.5000 0.0000 0.7500
Se ×8 at 0.6235 0.7936 0.5000
Volume 172.5 Å³ per formula unit, formation energy -0.937 eV/atom